## Relaxed crystal structure (calculated, ±0.03 eV per atom)

### NdCrO4
Space group Fddd (No. 70), 48 atoms in the conventional cell
Cell: a = 6.377 Å, b = 10.152 Å, c = 10.417 Å
Nd ×8; neighbours 8 O at 2.39–2.46 Å
Cr ×8; neighbours 4 O at 1.70 Å
O ×32; neighbours 1 Cr at 1.70 Å, 2 Nd at 2.39–2.46 Å
Volume 84.3 Å³ per formula unit, formation energy -16.36 eV per formula unit